# Lowest-energy products of mixtures of solids, 0 K (computed, from a machine-learned potential)

TiBr4 + NaBr: no products of lower energy found
ErN + Be3N2: no products of lower energy found
3 PbS2 + 4 Nd -> 3 Pb + 2 Nd2S3   −495 ± 10 kcal/mol
SrSe + Tm2Se3: no products of lower energy found
LuCl3 + PmCl3: no products of lower energy found
BeCl2 + NdCl3: no products of lower energy found
HgTe + CdTe: no products of lower energy found
BaSe + Cr2Se3: no products of lower energy found


TiBr4 + CeBr3: no products of lower energy found
3 SrO + 2 Tb → 3 Sr + Tb2O3   -19 ± 4 kcal/mol
Rb2Te + SnTe: no products of lower energy found
Yb2S3 + Tl → YbS + TlYbS2   -12 ± 5 kcal/mol
Sb2O5 + 10 Cs → 2 Cs2O + Cs3Sb + Cs3SbO3   -243 ± 8 kcal/mol
IrSe2 + Ga2Se3: no products of lower energy found
3 Np2S5 + 4 Al → 2 Al2S3 + 3 Np2S3   -258 ± 50 kcal/mol
NaBr + GdBr3: no products of lower energy found
Hg2I2 + 4 TlI → Hg + Tl4HgI6   -2 ± 5 kcal/mol
KBr + EuBr3: no products of lower energy found


TiBr4 + PdBr2: no products of lower energy found

NiCl2 + ZrCl4: no products of lower energy found

ErCl3 + BCl3: no products of lower energy found

Cr2O3 + TcO2: no products of lower energy found

CaS + Ce: no products of lower energy found

TlBr3 + PmBr3: no products of lower energy found

3 IrSe2 + 4 Pr → 3 Ir + 2 Pr2Se3
Formation energies (eV): IrSe2 -1.16; Pr 0.00; Ir 0.00; Pr2Se3 -11.07.
ΔE = 3×(0.00) + 2×(-11.07) − 3×(-1.16) − 4×(0.00) = -18.66 ± 0.5 eV

Al2Te3 + Ce2Te3: no products of lower energy found


# Al2TiBr8 polymorphs (±7 meV/atom)

a) C2/c, 333.4 Å³ per formula unit, energy above the lowest 0 meV/atom
   Ti: 6 Br at 2.70–2.71 Å
   Al: 4 Br at 2.25–2.33 Å
   Br: 1 Al at 2.25 Å
   Br: 1 Al at 2.33 Å, 1 Ti at 2.70 Å
   Br: 1 Al at 2.33 Å, 1 Ti at 2.71 Å
   Br: 1 Al at 2.33 Å, 1 Ti at 2.71 Å
b) Pnnm, 335.1 Å³ per formula unit, energy above the lowest 0 meV/atom
   Ti: 6 Br at 2.70–2.72 Å
   Al: 4 Br at 2.25–2.33 Å
   Br: 1 Al at 2.32 Å, 1 Ti at 2.72 Å
   Br: 1 Al at 2.33 Å, 1 Ti at 2.70 Å
   Br: 1 Al at 2.25 Å